# Reaction energies between solids at 0 K (computed, from a machine-learned potential)

3 CaS + Sc2O3 → 3 CaO + Sc2S3
Formation energies (kcal/mol): CaS -113.58; Sc2O3 -459.49; CaO -151.83; Sc2S3 -255.36.
ΔE = 3×(-151.83) + 1×(-255.36) − 3×(-113.58) − 1×(-459.49) ≈ 89 ± 6 kcal/mol

BeI2 + CdS → BeS + CdI2
Formation energies (kcal/mol): BeI2 -50; CdS -37; BeS -62; CdI2 -49.
ΔE = 1×(-62) + 1×(-49) − 1×(-50) − 1×(-37) = -24 ± 3 kcal/mol

Y2O3 + 2 GdBr3 → 2 YBr3 + Gd2O3
Formation energies (kcal/mol): Y2O3 -459.8; GdBr3 -193.8; YBr3 -199.3; Gd2O3 -439.6.
ΔE = 2×(-199.3) + 1×(-439.6) − 1×(-459.8) − 2×(-193.8) ≈ 9 ± 5 kcal/mol

2 Na3N + Sc2S3 → 3 Na2S + 2 ScN
Formation energies (kcal/mol): Na3N 18.9; Sc2S3 -255.4; Na2S -88.8; ScN -98.5.
ΔE = 3×(-88.8) + 2×(-98.5) − 2×(18.9) − 1×(-255.4) ≈ -246 ± 10 kcal/mol

3 CaF2 + Sc2Te3 → 3 CaTe + 2 ScF3
Formation energies (kcal/mol): CaF2 -294.6; Sc2Te3 -165.0; CaTe -87.4; ScF3 -395.0.
ΔE = 3×(-87.4) + 2×(-395.0) − 3×(-294.6) − 1×(-165.0) ≈ -3 ± 10 kcal/mol

MgTe + CdS → MgS + CdTe
Formation energies (kcal/mol): MgTe -49.595; CdS -36.935; MgS -80.509; CdTe -24.505.
ΔE = 1×(-80.509) + 1×(-24.505) − 1×(-49.595) − 1×(-36.935) ≈ -18 ± 3 kcal/mol

NaCl + AgI → NaI + AgCl
Formation energies (kcal/mol): NaCl -98.7; AgI -14.9; NaI -69.3; AgCl -30.5.
ΔE = 1×(-69.3) + 1×(-30.5) − 1×(-98.7) − 1×(-14.9) ≈ 14 ± 0.7 kcal/mol

MgF2 + BaSe → MgSe + BaF2
Formation energies (kcal/mol): MgF2 -269.44; BaSe -110.44; MgSe -70.21; BaF2 -290.13.
ΔE = 1×(-70.21) + 1×(-290.13) − 1×(-269.44) − 1×(-110.44) ≈ 20 ± 3 kcal/mol

ZnTe + CdS → ZnS + CdTe
Formation energies (kcal/mol): ZnTe -28; CdS -37; ZnS -48; CdTe -25.
ΔE = 1×(-48) + 1×(-25) − 1×(-28) − 1×(-37) = -8 ± 3 kcal/mol

3 CaSe + La2Te3 → 3 CaTe + La2Se3
Formation energies (kcal/mol): CaSe -106.7; La2Te3 -210.9; CaTe -87.4; La2Se3 -265.5.
ΔE = 3×(-87.4) + 1×(-265.5) − 3×(-106.7) − 1×(-210.9) ≈ 3 ± 8 kcal/mol


# Bond lengths by coordination number

{"bond": "Ca–S", "neighbours": "8", "average length, median (Å)": "2.97", "average length, middle 80% (Å)": "2.91–3.04", "crystals": "27", "example": "CaSnS3"}
{"bond": "Sr–S", "neighbours": "8", "average length, median (Å)": "3.11", "average length, middle 80% (Å)": "3.02–3.20", "crystals": "43", "example": "SrAl2S4"}
{"bond": "Ba–S", "neighbours": "8", "average length, median (Å)": "3.25", "average length, middle 80% (Å)": "3.18–3.33", "crystals": "105", "example": "Ag2Ba6CdSn4S16"}


# Reaction energies between solids at 0 K

3 CaS + 2 ScCl3 -> 3 CaCl2 + Sc2S3   -1.49 ± 0.3 eV
4 AgF + HfI4 -> 4 AgI + HfF4   -9.10 ± 0.09 eV
K2Te + Ag2O -> K2O + Ag2Te   -0.05 ± 0.18 eV


3 CaS + Gd2O3 = 3 CaO + Gd2S3   2.11 ± 0.3 eV
3 ZnO + 2 GaI3 = 3 ZnI2 + Ga2O3   −2.52 ± 0.2 eV